# Crystal structure (calculated, ±0.03 eV per atom)

MgZn6V12O24
Space group P1 (No. 1), 43 atoms in the conventional cell
Cell: a = 5.892 Å, b = 5.990 Å, c = 14.684 Å, α = 90.28 °, β = 90.03 °, γ = 119.43 °
Mg ×1 at 0.8669 0.2227 0.6713
V ×1 at 0.1660 0.8203 0.8322
V ×1 at 0.6705 0.3206 0.8428
V ×1 at 0.5161 0.5218 0.5059
V ×1 at 0.1621 0.3206 0.8426
V ×1 at 0.3387 0.1660 0.6693
V ×1 at 0.0202 0.0288 0.4989
V ×1 at 0.8355 0.1600 0.1686
V ×1 at 0.5188 0.0287 0.4989
V ×1 at 0.8338 0.6687 0.1691
V ×1 at 0.6745 0.8393 0.3391
V ×1 at 0.3452 0.6696 0.1691
V ×1 at 0.3351 0.1595 0.0462
Zn ×1 at 0.6674 0.8235 0.9588
Zn ×1 at 0.0311 0.5517 0.5381
Zn ×1 at 0.0074 0.5036 0.0029
Zn ×1 at 0.3415 0.1732 0.2942
Zn ×1 at 0.6392 0.7664 0.7128
Zn ×1 at 0.0114 0.5129 0.3630
O ×1 at 0.3128 0.6476 0.9107
O ×1 at 0.9995 0.4866 0.7657
O ×1 at 0.8448 0.6466 0.9105
O ×1 at 0.8451 0.1776 0.9160
O ×1 at 0.4772 0.4428 0.7635
O ×1 at 0.6727 0.3377 0.5869
O ×1 at 0.5096 0.0144 0.7517
O ×1 at 0.3273 0.1431 0.9150
O ×1 at 0.1756 0.3375 0.5869
O ×1 at 0.3493 0.1885 0.4277
O ×1 at 0.0167 0.0136 0.7517
O ×1 at 0.2025 0.8943 0.5776
O ×1 at 0.8384 0.1676 0.4203
O ×1 at 0.9766 0.9891 0.2499
O ×1 at 0.8494 0.6954 0.4266
O ×1 at 0.6948 0.8790 0.5822
O ×1 at 0.6720 0.8328 0.0948
O ×1 at 0.5152 0.9821 0.2496
O ×1 at 0.3560 0.6949 0.4265
O ×1 at 0.5253 0.5332 0.2515
O ×1 at 0.1613 0.8178 0.0918
O ×1 at 0.0046 0.4990 0.2354
O ×1 at 0.1699 0.3416 0.0921
O ×1 at 0.6826 0.3355 0.0918
Volume 451.4 Å³ per formula unit, formation energy −99.22 eV per formula unit